## Crystal structures (computed, machine-learned potential, ±0.05 eV per atom)

### MoAlB
Space group Cmcm (No. 63), 12 atoms in the conventional cell
Cell: a = 3.211 Å, b = 13.921 Å, c = 3.092 Å
Al ×4 at 0.0000 0.3013 0.2500
B ×4 at 0.5000 0.0336 0.7500
Mo ×4 at 0.5000 0.4102 0.7500
Volume 34.6 Å³ per formula unit, formation energy -1.33 eV per formula unit

---

### CdH
Space group R3m (No. 160), 12 atoms in the conventional cell
Cell: a = 3.099 Å, c = 21.394 Å
Cd ×3 at 0.0000 0.0000 0.4603
Cd ×3 at 0.0000 0.0000 0.6390
H ×3 at 0.0000 0.0000 0.3457
H ×3 at 0.0000 0.0000 0.5567
Volume 29.7 Å³ per formula unit, formation energy 0.79 eV per formula unit

---

### Li3Cr2P3O12
Space group P1 (No. 1), 80 atoms in the conventional cell
Cell: a = 8.420 Å, b = 8.815 Å, c = 14.368 Å, α = 85.73 °, β = 76.29 °, γ = 64.57 °
Li: neighbours 3 to 4 O at 1.87–2.48 Å
Cr: neighbours 5 to 6 O at 1.84–2.13 Å
P: neighbours 4 O at 1.49–1.58 Å
O: neighbours 1 P at 1.49–1.58 Å, 0 to 2 Li at 1.87–2.48 Å, 0 to 1 Cr at 1.84–2.13 Å
Volume 233.8 Å³ per formula unit, formation energy -49.65 eV per formula unit

---

### MgFe4TiO8
Space group P1 (No. 1), 14 atoms in the conventional cell
Cell: a = 5.647 Å, b = 5.715 Å, c = 6.013 Å, α = 102.81 °, β = 104.74 °, γ = 119.61 °
Mg ×1 at 0.2271 0.2180 0.0004
Ti ×1 at 0.9659 0.5459 0.0485
Fe ×1 at 0.2864 0.2215 0.5304
Fe ×1 at 0.5107 0.9249 0.9547
Fe ×1 at 0.9603 0.4586 0.4983
Fe ×1 at 0.6720 0.7553 0.4620
O ×1 at 0.5464 0.2648 0.8668
O ×1 at 0.0011 0.7734 0.3319
O ×1 at 0.5366 0.3307 0.3488
O ×1 at 0.9393 0.2210 0.1516
O ×1 at 0.0625 0.7735 0.8582
O ×1 at 0.4250 0.6685 0.6454
O ×1 at 0.9670 0.1682 0.6605
O ×1 at 0.3998 0.6759 0.1425
Volume 148.6 Å³ per formula unit, formation energy -29.79 eV per formula unit

---

### TaS2
Space group R3m (No. 160), 18 atoms in the conventional cell
Cell: a = 3.326 Å, c = 35.504 Å
Ta ×3 at 0.3333 0.6667 0.7497
Ta ×3 at 0.0000 0.0000 0.9171
S ×3 at 0.6667 0.3333 0.7065
S ×3 at 0.6667 0.3333 0.8734
S ×3 at 0.0000 0.0000 0.7929
S ×3 at 0.6667 0.3333 0.9608
Volume 56.7 Å³ per formula unit, formation energy -3.52 eV per formula unit

---

### Ba3U2As4O19
Space group C2/c (No. 15), 112 atoms in the conventional cell
Cell: a = 19.151 Å, b = 9.539 Å, c = 9.547 Å, β = 95.32 °
Ba ×8 at 0.1316 0.9580 0.6056
Ba ×4 at 0.0000 0.6186 0.2500
U ×8 at 0.3185 0.0338 0.4230
As ×8 at 0.3104 0.2512 0.1740
As ×8 at 0.4592 0.2485 0.5932
O ×8 at 0.4280 0.0936 0.5281
O ×8 at 0.2884 0.4164 0.1309
O ×8 at 0.2484 0.1512 0.2350
O ×8 at 0.3405 0.1809 0.0295
O ×8 at 0.2694 0.1088 0.5546
O ×8 at 0.4039 0.3712 0.6352
O ×8 at 0.3668 0.9583 0.2898
O ×8 at 0.3735 0.2554 0.3094
O ×8 at 0.0179 0.8075 0.4902
O ×4 at 0.0000 0.6781 0.7500
Volume 434.1 Å³ per formula unit, formation energy -71.66 eV per formula unit

---

### CeSe2
Space group Fmm2 (No. 42), 12 atoms in the conventional cell
Cell: a = 4.001 Å, b = 42.756 Å, c = 6.928 Å
Ce ×4 at 0.0000 0.5000 0.4298
Se ×8 at 0.0000 0.4604 0.7632
Volume 296.3 Å³ per formula unit, formation energy -4.05 eV per formula unit

---

### Mn3F10
Space group P-1 (No. 2), 26 atoms in the conventional cell
Cell: a = 6.165 Å, b = 7.425 Å, c = 9.437 Å, α = 111.39 °, β = 108.56 °, γ = 92.13 °
Mn ×2 at 0.9301 0.5149 0.8376
Mn ×2 at 0.8062 0.9680 0.6174
Mn ×2 at 0.2553 0.9896 0.9958
F ×2 at 0.3335 0.0307 0.2092
F ×2 at 0.3311 0.4665 0.2837
F ×2 at 0.9949 0.7971 0.9549
F ×2 at 0.8809 0.2514 0.7423
F ×2 at 0.4915 0.1791 0.0374
F ×2 at 0.7500 0.7190 0.5222
F ×2 at 0.9083 0.4568 0.2717
F ×2 at 0.1179 0.9659 0.7876
F ×2 at 0.1963 0.5044 0.0064
F ×1 at 0.0000 0.0000 0.5000
F ×1 at 0.5000 0.0000 0.5000
Volume 187.7 Å³ per formula unit, formation energy -31.97 eV per formula unit